## Relaxed crystal structures (calculated, ±0.05 eV per atom)

La7Mn8O23
Space group Pm (No. 6), 38 atoms in the conventional cell
Cell: a = 5.550 Å, b = 10.919 Å, c = 7.667 Å, β = 90.06 °
La ×2 at 0.0040 0.2593 0.4996; neighbours 12 O at 2.45–3.11 Å
La ×1 at 0.4878 0.0000 0.0005; neighbours 12 O at 2.45–3.10 Å
La ×1 at 0.4774 0.0000 0.4999; neighbours 12 O at 2.40–3.16 Å
La ×1 at 0.5133 0.5000 0.4986; neighbours 12 O at 2.40–3.15 Å
La ×2 at 0.9954 0.2403 0.0005; neighbours 11 O at 2.40–3.15 Å
Mn ×1 at 0.0252 0.5000 0.7534; neighbours 5 O at 1.88–1.99 Å
Mn ×1 at 0.0225 0.5000 0.2464; neighbours 5 O at 1.88–1.99 Å
Mn ×1 at 0.9828 0.0000 0.7445; neighbours 6 O at 1.87–1.95 Å
Mn ×1 at 0.9836 0.0000 0.2557; neighbours 6 O at 1.91–2.04 Å
Mn ×2 at 0.5076 0.7425 0.7567; neighbours 6 O at 1.89–2.21 Å
Mn ×2 at 0.5060 0.7431 0.2432; neighbours 6 O at 1.89–2.17 Å
O ×1 at 0.0463 0.0000 0.9932; neighbours 2 Mn at 1.94–2.04 Å, 4 La at 2.45–3.10 Å
O ×2 at 0.2681 0.6228 0.2864; neighbours 2 Mn at 1.89–1.94 Å, 3 La at 2.51–3.05 Å
O ×2 at 0.2248 0.1224 0.2862; neighbours 2 Mn at 1.91–2.17 Å, 4 La at 2.53–2.95 Å
O ×2 at 0.2698 0.6226 0.7118; neighbours 2 Mn at 1.89–1.93 Å, 3 La at 2.51–3.08 Å
O ×2 at 0.2201 0.1211 0.7124; neighbours 2 Mn at 1.88–2.21 Å, 4 La at 2.53–2.97 Å
O ×2 at 0.5636 0.7479 0.5011; neighbours 2 Mn at 1.98–2.00 Å, 4 La at 2.45–3.11 Å
O ×2 at 0.4283 0.7648 0.9990; neighbours 2 Mn at 1.92 Å, 3 La at 2.40–3.15 Å
O ×2 at 0.7310 0.1211 0.7858; neighbours 2 Mn at 1.95 Å, 4 La at 2.51–3.06 Å
O ×2 at 0.8106 0.6317 0.7829; neighbours 2 Mn at 1.88–2.08 Å, 3 La at 2.41–3.09 Å
O ×2 at 0.7307 0.1220 0.2165; neighbours 2 Mn at 1.94–1.96 Å, 4 La at 2.52–3.04 Å
O ×2 at 0.8068 0.6316 0.2185; neighbours 2 Mn at 1.88–2.08 Å, 3 La at 2.42–3.06 Å
O ×1 at 0.9455 0.5000 0.5000; neighbours 2 Mn at 1.99 Å, 4 La at 2.40–3.15 Å
O ×1 at 0.9089 0.0000 0.5066; neighbours 2 Mn at 1.87–1.97 Å, 4 La at 2.40–3.16 Å
Volume 464.6 Å³ per formula unit, formation energy -108.74 eV per formula unit

PbC12S2F10
Space group P2_1/c (No. 14), 150 atoms in the conventional cell
Cell: a = 14.636 Å, b = 13.652 Å, c = 10.320 Å, β = 96.74 °
Pb ×4 at 0.5089 0.8348 0.6544; neighbours 3 S at 2.70–2.73 Å, 1 F at 2.93 Å
Pb ×2 at 0.5000 0.5000 0.5000; neighbours 6 S at 2.96–3.02 Å
C ×4 at 0.1899 0.7337 0.5585; neighbours 1 F at 1.33 Å, 2 C at 1.38 Å
C ×4 at 0.3309 0.6577 0.6597; neighbours 2 C at 1.39 Å, 1 S at 1.75 Å
C ×4 at 0.1812 0.6062 0.7157; neighbours 1 F at 1.33 Å, 2 C at 1.38 Å
C ×4 at 0.2760 0.5986 0.7291; neighbours 1 F at 1.34 Å, 2 C at 1.38 Å
C ×4 at 0.7083 0.8291 0.8826; neighbours 2 C at 1.39 Å, 1 S at 1.75 Å
C ×4 at 0.2333 0.1051 0.0459; neighbours 1 F at 1.33 Å, 2 C at 1.38 Å
C ×4 at 0.2937 0.9540 0.7031; neighbours 2 C at 1.39 Å, 1 S at 1.75 Å
C ×4 at 0.1400 0.1006 0.0564; neighbours 1 F at 1.33 Å, 2 C at 1.38 Å
C ×4 at 0.2007 0.9468 0.7204; neighbours 1 F at 1.33 Å, 2 C at 1.39 Å
C ×4 at 0.1020 0.3367 0.6415; neighbours 1 F at 1.32 Å, 2 C at 1.39 Å
C ×4 at 0.1585 0.2706 0.7148; neighbours 1 F at 1.33 Å, 2 C at 1.38 Å
C ×4 at 0.2847 0.7245 0.5735; neighbours 1 F at 1.34 Å, 2 C at 1.38 Å
C ×4 at 0.1581 0.0653 0.5529; neighbours 1 F at 1.33 Å, 2 C at 1.38 Å
C ×4 at 0.3156 0.0181 0.6066; neighbours 1 F at 1.34 Å, 2 C at 1.38 Å
C ×4 at 0.1376 0.6747 0.6305; neighbours 1 F at 1.32 Å, 2 C at 1.39 Å
C ×4 at 0.1334 0.0017 0.6476; neighbours 1 F at 1.32 Å, 2 C at 1.39 Å
C ×4 at 0.2515 0.2677 0.7024; neighbours 1 F at 1.34 Å, 2 C at 1.38 Å
C ×4 at 0.2497 0.0732 0.5327; neighbours 1 F at 1.33 Å, 2 C at 1.38 Å
S ×4 at 0.5913 0.8203 0.9030; neighbours 1 C at 1.75 Å, 2 Pb at 2.71–3.02 Å
S ×4 at 0.3759 0.8859 0.8025; neighbours 1 C at 1.75 Å, 2 Pb at 2.70–3.00 Å
S ×4 at 0.4510 0.6480 0.6902; neighbours 1 C at 1.75 Å, 2 Pb at 2.73–2.96 Å
F ×4 at 0.0876 0.0362 0.9863; neighbours 1 C at 1.33 Å
F ×4 at 0.1318 0.5484 0.7842; neighbours 1 C at 1.33 Å
F ×4 at 0.7259 0.8646 0.5564; neighbours 1 C at 1.33 Å
F ×4 at 0.9050 0.8808 0.5169; neighbours 1 C at 1.33 Å
F ×4 at 0.6959 0.7048 0.7223; neighbours 1 C at 1.34 Å
F ×4 at 0.1490 0.7006 0.9762; neighbours 1 C at 1.33 Å
F ×4 at 0.1744 0.8859 0.8095; neighbours 1 C at 1.33 Å
F ×4 at 0.0471 0.6842 0.6190; neighbours 1 C at 1.32 Å
F ×4 at 0.0133 0.3404 0.6538; neighbours 1 C at 1.32 Å
F ×4 at 0.7322 0.5430 0.5358; neighbours 1 C at 1.33 Å
F ×4 at 0.4032 0.0284 0.5833; neighbours 1 C at 1.34 Å
F ×4 at 0.0461 0.9941 0.6679; neighbours 1 C at 1.32 Å
F ×4 at 0.3324 0.7854 0.5046; neighbours 1 C at 1.34 Å, 1 Pb at 2.93 Å
F ×4 at 0.3155 0.5323 0.8129; neighbours 1 C at 1.34 Å
F ×4 at 0.1235 0.2104 0.7971; neighbours 1 C at 1.33 Å
Volume 341.3 Å³ per formula unit, formation energy -17.62 eV per formula unit

Li3CoNi4O8
Space group C2/m (No. 12), 32 atoms in the conventional cell
Cell: a = 10.025 Å, b = 5.669 Å, c = 5.751 Å, β = 124.80 °
Li ×4 at 0.7500 0.2500 0.5000; neighbours 6 O at 2.04–2.14 Å
Li ×2 at 0.5000 0.5000 0.5000; neighbours 6 O at 2.11–2.21 Å
Co ×2 at 0.5000 0.0000 0.0000; neighbours 6 O at 1.92 Å
Ni ×4 at 0.7500 0.7500 0.0000; neighbours 6 O at 1.91–2.08 Å
Ni ×2 at 0.5000 0.5000 0.0000; neighbours 6 O at 2.02–2.06 Å
Ni ×2 at 0.5000 0.0000 0.5000; neighbours 6 O at 2.02–2.07 Å
O ×8 at 0.5021 0.7616 0.2402; neighbours 1 Co at 1.92 Å, 3 Ni at 2.02–2.08 Å, 2 Li at 2.04–2.11 Å
O ×4 at 0.7676 0.5000 0.7905; neighbours 1 Co at 1.92 Å, 2 Ni at 1.93 Å, 3 Li at 2.12–2.21 Å
O ×4 at 0.7500 0.5000 0.2219; neighbours 4 Ni at 1.91–2.07 Å, 2 Li at 2.14 Å
Volume 134.2 Å³ per formula unit, formation energy -24.35 eV per formula unit

Mn3Ga
Space group P6_3/mmc (No. 194), 8 atoms in the conventional cell
Cell: a = 5.342 Å, c = 4.321 Å
Mn ×6 at 0.1651 0.3302 0.7500; neighbours 10 Mn at 2.65–3.74 Å, 4 Ga at 2.66 Å
Ga ×2 at 0.6667 0.3333 0.7500; neighbours 12 Mn at 2.66 Å
Volume 53.4 Å³ per formula unit, formation energy -0.34 eV per formula unit

Ca2AgZn
Space group Cm (No. 8), 8 atoms in the conventional cell
Cell: a = 11.409 Å, b = 3.587 Å, c = 5.250 Å, β = 110.14 °
Ca ×2 at 0.9775 0.0000 0.9517; neighbours 4 Ag at 3.20–3.27 Å, 3 Zn at 3.25–3.31 Å, 6 Ca at 3.42–3.69 Å
Ca ×2 at 0.2720 0.5000 0.2960; neighbours 4 Zn at 3.22–3.25 Å, 3 Ag at 3.25–3.33 Å, 6 Ca at 3.42–3.69 Å
Zn ×2 at 0.2174 0.0000 0.7517; neighbours 2 Ag at 2.73 Å, 7 Ca at 3.22–3.31 Å
Ag ×2 at 0.0334 0.5000 0.5007; neighbours 2 Zn at 2.73 Å, 7 Ca at 3.20–3.33 Å, 2 Ag at 3.59 Å
Volume 100.8 Å³ per formula unit, formation energy -0.50 eV per formula unit

Eu2GeSe4
Space group P2_1/m (No. 11), 14 atoms in the conventional cell
Cell: a = 6.931 Å, b = 6.884 Å, c = 8.359 Å, β = 107.82 °
Eu ×2 at 0.2695 0.7500 0.9416; neighbours 8 Se at 3.08–3.64 Å
Eu ×2 at 0.7538 0.2500 0.5629; neighbours 8 Se at 3.09–3.60 Å
Ge ×2 at 0.7279 0.7500 0.8039; neighbours 4 Se at 2.33 Å
Se ×4 at 0.4996 0.4912 0.7431; neighbours 1 Ge at 2.33 Å, 4 Eu at 3.11–3.18 Å
Se ×2 at 0.9089 0.7500 0.0900; neighbours 1 Ge at 2.34 Å, 4 Eu at 3.11–3.64 Å
Se ×2 at 0.0856 0.2500 0.3868; neighbours 1 Ge at 2.34 Å, 4 Eu at 3.08–3.60 Å
Volume 189.9 Å³ per formula unit, formation energy -10.41 eV per formula unit

MgNiHO2
Space group P3m1 (No. 156), 5 atoms in the conventional cell
Cell: a = 3.011 Å, c = 7.261 Å
Mg ×1 at 0.3333 0.6667 0.6769; neighbours 3 O at 2.07 Å
Ni ×1 at 0.3333 0.6667 0.0231; neighbours 6 O at 1.98–2.22 Å
H ×1 at 0.6667 0.3333 0.2856; neighbours 1 O at 0.97 Å
O ×1 at 0.0000 0.0000 0.8320; neighbours 3 Mg at 2.07 Å, 3 Ni at 2.22 Å
O ×1 at 0.6667 0.3333 0.1524; neighbours 1 H at 0.97 Å, 3 Ni at 1.98 Å
Volume 57.0 Å³ per formula unit, formation energy -6.31 eV per formula unit

KCuNpS3
Space group Cmcm (No. 63), 24 atoms in the conventional cell
Cell: a = 3.955 Å, b = 13.726 Å, c = 10.204 Å
K ×4 at 0.0000 0.2564 0.7500; neighbours 8 S at 3.17–3.55 Å
Np ×4 at 0.0000 0.0000 0.0000; neighbours 6 S at 2.69 Å
Cu ×4 at 0.5000 0.0341 0.7500; neighbours 4 S at 2.31–2.39 Å
S ×8 at 0.5000 0.1257 0.9400; neighbours 1 Cu at 2.31 Å, 2 Np at 2.69 Å, 3 K at 3.30–3.55 Å
S ×4 at 0.5000 0.4365 0.7500; neighbours 2 Cu at 2.39 Å, 2 Np at 2.70 Å, 2 K at 3.17 Å
Volume 138.5 Å³ per formula unit, formation energy -8.96 eV per formula unit

---

## Relaxed crystal structures (±0.05 eV/atom)

ScRh3C
Space group Pm-3m (No. 221), 5 atoms in the conventional cell
Cell: a = 4.053 Å
Sc ×1; neighbours 12 Rh at 2.87 Å, 6 Sc at 4.05 Å
Rh ×3; neighbours 2 C at 2.03 Å, 8 Rh at 2.87 Å, 4 Sc at 2.87 Å
C ×1; neighbours 6 Rh at 2.03 Å
Volume 66.6 Å³ per formula unit, formation energy -0.517 eV/atom
Same arrangement of atoms: DyRu3C, CeRu3C, YPd3B

SiO2
Space group C2/m (No. 12), 72 atoms in the conventional cell
Cell: a = 12.788 Å, b = 22.301 Å, c = 4.927 Å, β = 103.77 °
Si ×8; neighbours 4 O at 1.58–1.63 Å
Si ×8; neighbours 4 O at 1.60–1.63 Å
Si ×8; neighbours 4 O at 1.60–1.62 Å
O ×8; neighbours 2 Si at 1.60 Å
O ×8; neighbours 2 Si at 1.62 Å
O ×8; neighbours 2 Si at 1.61 Å
O ×4; neighbours 2 Si at 1.61 Å
O ×8; neighbours 2 Si at 1.62 Å
O ×4; neighbours 2 Si at 1.58 Å
O ×4; neighbours 2 Si at 1.63 Å
O ×4; neighbours 2 Si at 1.62 Å
Volume 56.9 Å³ per formula unit, formation energy -3.111 eV/atom

LiMnSbO4
Space group P4_322 (No. 95), 28 atoms in the conventional cell
Cell: a = 6.157 Å, c = 8.511 Å
Li ×4; neighbours 6 O at 1.97–2.37 Å
Mn ×4; neighbours 4 O at 2.01–2.09 Å
Sb ×4; neighbours 6 O at 1.91–2.05 Å
O ×8; neighbours 1 Sb at 1.91 Å, 2 Li at 1.97–2.18 Å, 1 Mn at 2.01 Å
O ×8; neighbours 2 Sb at 2.00–2.05 Å, 1 Mn at 2.09 Å, 1 Li at 2.37 Å
Volume 80.7 Å³ per formula unit, formation energy -1.994 eV/atom
Same arrangement of atoms: LiCoSnO4, LiFeNbO4, LiCrSnO4, LiMnVO4

CaSnAsO5
Space group P2_1 (No. 4), 32 atoms in the conventional cell
Cell: a = 7.905 Å, b = 6.086 Å, c = 9.320 Å, β = 98.82 °
Ca ×2; neighbours 6 O at 2.30–2.64 Å
Ca ×2; neighbours 7 O at 2.26–2.86 Å
Sn ×2; neighbours 6 O at 1.97–2.19 Å
Sn ×2; neighbours 6 O at 2.02–2.16 Å
As ×2; neighbours 4 O at 1.65–1.73 Å
As ×2; neighbours 3 O at 1.72–1.87 Å
O ×2; neighbours 1 As at 1.73 Å, 2 Sn at 2.12–2.19 Å
O ×2; neighbours 2 Sn at 2.02 Å, 1 Ca at 2.30 Å
O ×2; neighbours 1 As at 1.65 Å, 2 Ca at 2.26–2.86 Å
O ×2; neighbours 1 As at 1.72 Å, 2 Ca at 2.35–2.40 Å
O ×2; neighbours 1 As at 1.68 Å, 1 Sn at 2.16 Å, 1 Ca at 2.48 Å
O ×2; neighbours 1 As at 1.87 Å, 1 Sn at 2.06 Å, 2 Ca at 2.64–2.66 Å
O ×2; neighbours 1 As at 1.68 Å, 1 Sn at 2.12 Å, 1 Ca at 2.45 Å
O ×2; neighbours 1 As at 1.83 Å, 1 Sn at 2.07 Å, 2 Ca at 2.56–2.58 Å
O ×2; neighbours 2 Sn at 1.97 Å, 1 Ca at 2.60 Å
O ×2; neighbours 2 Sn at 2.04–2.06 Å, 1 Ca at 2.36 Å
Volume 110.8 Å³ per formula unit, formation energy -2.123 eV/atom